# Solid-state reactions, energies at 0 K (computed)

3 ZrO2 + TiO2 = Zr3TiO8
Formation energies (kJ/mol): ZrO2 -1099.8; TiO2 -948.7; Zr3TiO8 -4222.1.
ΔE = 1×(-4222.1) − 3×(-1099.8) − 1×(-948.7) ≈ 26 ± 19 kJ/mol

Ga2Se3 + CaSe = CaGa2Se4
Formation energies (kJ/mol): Ga2Se3 -358; CaSe -447; CaGa2Se4 -814.
ΔE = 1×(-814) − 1×(-358) − 1×(-447) = -9 ± 20 kJ/mol

3 NaCl + 5 LaCl3 = Na3La5Cl18
Formation energies (kJ/mol): NaCl -412.8; LaCl3 -1075.6; Na3La5Cl18 -6591.0.
ΔE = 1×(-6591.0) − 3×(-412.8) − 5×(-1075.6) ≈ 25 ± 18 kJ/mol

Na2O + ReO2 = Na2ReO3
Formation energies (kJ/mol): Na2O -414.0; ReO2 -446.4; Na2ReO3 -1025.7.
ΔE = 1×(-1025.7) − 1×(-414.0) − 1×(-446.4) ≈ -165 ± 10 kJ/mol

CsBr + CdBr2 = CsCdBr3
Formation energies (kJ/mol): CsBr -400.1; CdBr2 -305.3; CsCdBr3 -725.7.
ΔE = 1×(-725.7) − 1×(-400.1) − 1×(-305.3) ≈ -20 ± 4 kJ/mol

3 GaN + AlN = AlGa3N4
Formation energies (kJ/mol): GaN -131.9; AlN -314.6; AlGa3N4 -706.2.
ΔE = 1×(-706.2) − 3×(-131.9) − 1×(-314.6) ≈ 4 ± 30 kJ/mol

2 CsCl + ErCl3 = Cs2ErCl5
Formation energies (kJ/mol): CsCl -444; ErCl3 -970; Cs2ErCl5 -1979.
ΔE = 1×(-1979) − 2×(-444) − 1×(-970) = -121 ± 6 kJ/mol

SbF3 + ZnF2 = ZnSbF5
Formation energies (kJ/mol): SbF3 -933; ZnF2 -773; ZnSbF5 -1677.
ΔE = 1×(-1677) − 1×(-933) − 1×(-773) = 29 ± 5 kJ/mol

MoO2 + PbO2 = PbMoO4   -197 ± 10 kJ/mol
Sb2O5 + 3 Gd2O3 = 2 Gd3SbO7   -390 ± 40 kJ/mol
7 CsF + 4 CoF2 = Cs7Co4F15   -240 ± 18 kJ/mol

Ca3N2 + GaN → Ca3GaN3   -49 ± 20 kJ/mol
4 UO3 + 3 K2O → K6U4O15   -866 ± 40 kJ/mol

5 P2O5 + Tb2O3 = 2 TbP5O14   -192 ± 15 kcal/mol
Bi2O3 + 3 Li2O = 2 Li3BiO3   -18 ± 5 kcal/mol